## Crystal structure (computed, machine-learned potential, ±0.03 eV/atom)

Na3Fe2C4PO16
Space group Fdd2 (No. 43), 208 atoms in the conventional cell
Cell: a = 13.572 Å, b = 14.352 Å, c = 13.404 Å
Na ×16 at 0.9503 0.2727 0.6676
Na ×8 at 0.0000 0.5000 0.8340
Fe ×16 at 0.1279 0.3774 0.9995
P ×8 at 0.5000 0.5000 0.1105
C ×16 at 0.0898 0.4234 0.2196
C ×16 at 0.0900 0.5850 0.0298
O ×16 at 0.1017 0.2405 0.9918
O ×16 at 0.0178 0.4022 0.2763
O ×16 at 0.0980 0.2696 0.7618
O ×16 at 0.4475 0.4279 0.1733
O ×16 at 0.8944 0.1269 0.6424
O ×16 at 0.1048 0.1432 0.6017
O ×16 at 0.4128 0.5355 0.0486
O ×16 at 0.0147 0.5948 0.9738
Volume 326.4 Å³ per formula unit, formation energy -1.641 eV/atom

---

## Crystal structures (±0.05 eV per atom)

### MgGaH5
Space group P2_1/c (No. 14), 28 atoms in the conventional cell
Cell: a = 6.509 Å, b = 6.911 Å, c = 9.767 Å, β = 131.76 °
Mg ×4; neighbours 6 H at 1.80–2.02 Å
Ga ×4; neighbours 4 H at 1.58 Å
H ×4; neighbours 1 Ga at 1.59 Å, 1 Mg at 2.02 Å
H ×4; neighbours 1 Ga at 1.58 Å, 1 Mg at 1.99 Å
H ×4; neighbours 1 Ga at 1.58 Å, 1 Mg at 1.99 Å
H ×4; neighbours 2 Mg at 1.80 Å
H ×4; neighbours 1 Ga at 1.59 Å, 1 Mg at 1.99 Å
Volume 81.9 Å³ per formula unit, formation energy -0.27 eV per formula unit

### MgLu2V2O8
Space group C2 (No. 5), 26 atoms in the conventional cell
Cell: a = 9.315 Å, b = 6.928 Å, c = 6.326 Å, β = 128.18 °
Lu ×4; neighbours 8 O at 2.22–3.09 Å
Mg ×2; neighbours 6 O at 1.94–2.34 Å
V ×4; neighbours 4 O at 1.72–1.88 Å
O ×4; neighbours 1 V at 1.88 Å, 2 Lu at 2.22–2.35 Å, 1 Mg at 2.34 Å
O ×4; neighbours 1 V at 1.72 Å, 2 Lu at 2.22–2.31 Å
O ×4; neighbours 1 V at 1.87 Å, 1 Mg at 1.94 Å, 2 Lu at 2.31–2.35 Å
O ×4; neighbours 1 V at 1.73 Å, 1 Mg at 2.04 Å, 2 Lu at 2.31–3.09 Å
Volume 160.5 Å³ per formula unit, formation energy -39.72 eV per formula unit

### MgFe6Sb10I6O18
Space group P1 (No. 1), 41 atoms in the conventional cell
Cell: a = 7.910 Å, b = 8.660 Å, c = 12.952 Å, α = 77.17 °, β = 88.83 °, γ = 72.76 °
Mg ×1; neighbours 4 O at 2.00–2.18 Å, 1 I at 2.77 Å
Fe ×1; neighbours 3 O at 1.93–2.04 Å, 1 I at 2.76 Å
Fe ×1; neighbours 2 O at 1.93–1.96 Å, 2 I at 2.64–2.76 Å
Fe ×1; neighbours 4 O at 2.00–2.17 Å, 2 I at 3.06–3.25 Å
Fe ×1; neighbours 4 O at 2.01–2.17 Å, 2 I at 2.89–3.24 Å
Fe ×1; neighbours 5 O at 1.96–2.32 Å, 1 I at 2.86 Å
Fe ×1; neighbours 5 O at 2.02–2.53 Å, 1 I at 2.95 Å
Sb ×1; neighbours 2 O at 2.09 Å, 1 I at 3.28 Å
Sb ×1; neighbours 3 O at 1.96–2.04 Å, 1 I at 3.29 Å
Sb ×1; neighbours 5 O at 2.09–2.33 Å
Sb ×1; neighbours 4 O at 2.00–2.17 Å
Sb ×1; neighbours 3 O at 1.97–2.14 Å
Sb ×1; neighbours 3 O at 1.95–2.03 Å
Sb ×1; neighbours 4 O at 1.98–2.42 Å
Sb ×1; neighbours 4 O at 1.99–2.31 Å
Sb ×1; neighbours 3 O at 1.99–2.09 Å
Sb ×1; neighbours 3 O at 1.96–2.07 Å, 1 I at 3.27 Å
I ×1; neighbours 2 Fe at 2.86–2.89 Å
I ×1; neighbours 2 Fe at 2.95–3.06 Å, 1 Sb at 3.27 Å
I ×1; neighbours 2 Fe at 2.76–3.25 Å
I ×1; neighbours 1 Mg at 2.77 Å, 1 Fe at 3.24 Å
I ×1; neighbours 1 Fe at 2.64 Å, 1 Sb at 3.28 Å
I ×1; neighbours 1 Fe at 2.76 Å, 1 Sb at 3.29 Å
O ×1; neighbours 1 Sb at 1.99 Å, 3 Fe at 2.01–2.17 Å
O ×1; neighbours 1 Sb at 1.99 Å, 3 Fe at 2.05–2.09 Å
O ×1; neighbours 1 Fe at 1.96 Å, 2 Sb at 2.04–2.09 Å
O ×1; neighbours 1 Fe at 1.93 Å, 1 Sb at 1.96 Å, 1 Mg at 2.00 Å
O ×1; neighbours 1 Sb at 1.99 Å, 3 Fe at 2.04–2.23 Å
O ×1; neighbours 1 Sb at 1.96 Å, 1 Mg at 2.08 Å, 2 Fe at 2.17 Å
O ×1; neighbours 2 Sb at 1.97–2.42 Å, 2 Fe at 2.10–2.32 Å
O ×1; neighbours 2 Sb at 2.00–2.11 Å, 2 Fe at 2.20–2.53 Å
O ×1; neighbours 1 Fe at 2.09 Å, 2 Sb at 2.14–2.16 Å, 1 Mg at 2.18 Å
O ×1; neighbours 1 Fe at 2.00 Å, 2 Sb at 2.03–2.09 Å
O ×1; neighbours 1 Fe at 1.96 Å, 2 Sb at 1.98–2.17 Å
O ×1; neighbours 1 Fe at 1.93 Å, 2 Sb at 1.95–2.22 Å
O ×1; neighbours 3 Sb at 2.07–2.13 Å
O ×1; neighbours 3 Sb at 1.96–2.31 Å
O ×1; neighbours 2 Sb at 2.01–2.07 Å, 1 Mg at 2.12 Å
O ×1; neighbours 3 Sb at 2.01–2.33 Å
O ×1; neighbours 2 Sb at 2.00 Å, 1 Fe at 2.02 Å
O ×1; neighbours 1 Fe at 1.96 Å, 2 Sb at 1.98–2.09 Å
Volume 825.2 Å³ per formula unit, formation energy -51.17 eV per formula unit

### LiCuS
Space group Fddd (No. 70), 48 atoms in the conventional cell
Cell: a = 8.341 Å, b = 8.637 Å, c = 11.081 Å
Li ×16; neighbours 4 S at 2.45 Å
Cu ×16; neighbours 2 S at 2.17 Å
S ×16; neighbours 2 Cu at 2.17 Å, 4 Li at 2.45 Å
Volume 49.9 Å³ per formula unit, formation energy -2.71 eV per formula unit

### NaLi2MnCPO7
Space group P-1 (No. 2), 26 atoms in the conventional cell
Cell: a = 4.989 Å, b = 6.669 Å, c = 8.741 Å, α = 101.19 °, β = 91.33 °, γ = 91.99 °
Na ×2; neighbours 6 O at 2.28–2.63 Å
Li ×2; neighbours 4 O at 1.91–2.06 Å
Li ×2; neighbours 4 O at 1.91–1.99 Å
Mn ×2; neighbours 5 O at 2.07–2.17 Å
P ×2; neighbours 4 O at 1.52–1.55 Å
C ×2; neighbours 3 O at 1.26–1.31 Å
O ×2; neighbours 1 C at 1.29 Å, 2 Li at 1.91–1.95 Å, 1 Na at 2.42 Å
O ×2; neighbours 1 C at 1.26 Å, 1 Li at 1.91 Å, 1 Na at 2.28 Å
O ×2; neighbours 1 C at 1.31 Å, 1 Li at 2.06 Å, 1 Mn at 2.13 Å, 1 Na at 2.55 Å
O ×2; neighbours 1 P at 1.54 Å, 2 Li at 1.99–2.01 Å, 1 Mn at 2.17 Å
O ×2; neighbours 1 P at 1.52 Å, 1 Mn at 2.07 Å, 1 Na at 2.40 Å
O ×2; neighbours 1 P at 1.54 Å, 1 Li at 1.93 Å, 1 Mn at 2.09 Å, 1 Na at 2.44 Å
O ×2; neighbours 1 P at 1.55 Å, 1 Li at 1.98 Å, 1 Mn at 2.14 Å, 1 Na at 2.63 Å
Volume 142.5 Å³ per formula unit, formation energy -30.36 eV per formula unit

### Sm2WO6
Space group P2_12_12_1 (No. 19), 36 atoms in the conventional cell
Cell: a = 5.297 Å, b = 9.145 Å, c = 10.045 Å
Sm ×4; neighbours 9 O at 2.27–3.25 Å
Sm ×4; neighbours 7 O at 2.34–2.42 Å
W ×4; neighbours 6 O at 1.84–2.01 Å
O ×4; neighbours 1 W at 1.94 Å, 3 Sm at 2.27–3.25 Å
O ×4; neighbours 1 W at 1.84 Å, 2 Sm at 2.36 Å
O ×4; neighbours 1 W at 1.89 Å, 3 Sm at 2.37–3.16 Å
O ×4; neighbours 1 W at 1.88 Å, 2 Sm at 2.35–2.37 Å
O ×4; neighbours 1 W at 1.96 Å, 3 Sm at 2.34–2.56 Å
O ×4; neighbours 1 W at 2.01 Å, 3 Sm at 2.33–2.41 Å
Volume 121.7 Å³ per formula unit, formation energy -29.14 eV per formula unit